Polymorphs of Ho3Sn7 (computed, machine-learned potential, ±7 meV/atom)

a) Cmmm, 248.0 Å³ per formula unit, energy above the lowest 0 meV/atom; a = 4.313 Å, b = 26.212 Å, c = 4.387 Å
   Ho (0.500, 0.000, 0.500): 12 Sn at 3.08–3.33 Å, 4 Ho at 4.31–4.39 Å
   Ho (0.500, 0.688, 0.000): 10 Sn at 3.14–3.42 Å, 6 Ho at 3.89–4.39 Å
   Sn (0.500, 0.500, 0.000): 4 Ho at 3.08 Å, 8 Sn at 3.31–3.35 Å
   Sn (0.500, 0.597, 0.500): 6 Sn at 3.08–3.35 Å, 4 Ho at 3.25–3.33 Å
   Sn (0.500, 0.904, 0.000): 6 Sn at 3.08–3.31 Å, 4 Ho at 3.24–3.33 Å
   Sn (0.500, 0.788, 0.500): 2 Sn at 2.94 Å, 6 Ho at 3.14–3.42 Å
b) C2/m, 249.7 Å³ per formula unit, energy above the lowest 138 meV/atom; a = 11.008 Å, b = 4.107 Å, c = 11.066 Å, β = 93.5 °
   Ho (0.899, 0.000, 0.314): 11 Sn at 3.07–3.37 Å, 4 Ho at 3.71–4.57 Å
   Ho (0.000, 0.000, 0.000): 10 Sn at 3.22–3.40 Å, 4 Ho at 3.71–4.11 Å
   Sn (0.303, 0.500, 0.597): 7 Sn at 3.13–3.44 Å, 4 Ho at 3.22–3.37 Å
   Sn (0.106, 0.500, 0.204): 4 Sn at 3.13–3.23 Å, 5 Ho at 3.22–3.37 Å
   Sn (0.201, 0.500, 0.903): 4 Sn at 3.12–3.23 Å, 5 Ho at 3.25–3.40 Å
   Sn (0.000, 0.500, 0.500): 4 Ho at 3.07 Å, 6 Sn at 3.22–3.44 Å

* * *

Polymorphs of LiHo2Ta2O8

1) C2, 148.8 Å³ per formula unit, relative energy 0 meV/atom; a = 6.782 Å, b = 10.888 Å, c = 5.213 Å, β = 129.4 °
   Li: 4 O at 1.87–2.19 Å
   Ho: 8 O at 2.26–2.45 Å
   Ta: 6 O at 1.91–2.21 Å
   O: 1 to 2 Ta at 1.91–2.21 Å, 0 to 1 Li at 1.87–2.19 Å, 2 Ho at 2.26–2.45 Å
2) C2, 151.6 Å³ per formula unit, relative energy 32 meV/atom; a = 6.819 Å, b = 11.101 Å, c = 5.121 Å, β = 128.5 °
   Li: 4 O at 1.79–1.96 Å
   Ho: 8 O at 2.27–2.53 Å
   Ta: 6 O at 1.89–2.29 Å
   O: 1 to 2 Ta at 1.89–2.29 Å, 2 Ho at 2.27–2.53 Å, 0 to 1 Li at 1.79–1.96 Å

* * *

Polymorphs of Ba2HoTaO6 (±1.5 kcal/mol)

a) Fm-3m, 149.0 Å³ per formula unit, relative energy 0.4 kcal/mol; a = 8.415 Å
   Ba (0.250, 0.250, 0.250): 12 O at 2.98 Å
   Ho (0.500, 0.000, 0.000): 6 O at 2.22 Å
   Ta (0.500, 0.000, 0.500): 6 O at 1.99 Å
   O (0.000, 0.000, 0.236): 1 Ta at 1.99 Å, 1 Ho at 2.22 Å, 4 Ba at 2.98 Å

b) I4/m, 148.6 Å³ per formula unit, relative energy 0.0 kcal/mol; a = 5.934 Å, c = 8.438 Å
   Ba (0.000, 0.500, 0.250): 12 O at 2.83–3.13 Å
   Ho (0.000, 0.000, 0.000): 6 O at 2.23 Å
   Ta (0.500, 0.500, 0.000): 6 O at 1.99 Å
   O (0.261, 0.210, 0.500): 1 Ta at 1.99 Å, 1 Ho at 2.23 Å, 4 Ba at 2.83–3.13 Å
   O (0.500, 0.500, 0.236): 1 Ta at 1.99 Å, 1 Ho at 2.23 Å, 4 Ba at 2.97 Å